# Polymorphs of FeTiN2 (computed, machine-learned potential, ±3 kJ/mol)

1) P6_3/mmc, 37.9 Å³ per formula unit, energy above the lowest 43.6 kJ/mol; a = 2.951 Å, c = 10.039 Å
   Ti (0.667, 0.333, 0.250): 6 N at 2.11 Å
   Fe (0.000, 0.000, 0.000): 6 N at 2.12 Å
   N (0.667, 0.333, 0.874): 3 Ti at 2.11 Å, 3 Fe at 2.12 Å

2) Pnma, 43.4 Å³ per formula unit, energy above the lowest 0.0 kJ/mol; a = 5.984 Å, b = 4.182 Å, c = 6.941 Å
   Ti (0.587, 0.750, 0.128): 5 N at 1.96–2.09 Å
   Fe (0.583, 0.750, 0.624): 5 N at 2.03–2.09 Å
   N (0.577, 0.250, 0.117): 3 Ti at 1.97–2.09 Å, 2 Fe at 2.03 Å
   N (0.585, 0.250, 0.631): 2 Ti at 1.96 Å, 3 Fe at 2.03–2.09 Å

* * *

# Bond lengths by coordination number

Ti–N: neighbours 4; average length, median 1.95 Å; average length, middle 80% 1.93–2.05 Å; crystals 23; example Zn4TiN4. Zr–N: neighbours 4; average length, median 2.09 Å; average length, middle 80% 2.07–2.18 Å; crystals 19; example Pb7ZrN6. Hf–N: neighbours 4; average length, median 2.07 Å; average length, middle 80% 2.05–2.26 Å; crystals 9; example Ca7HfN6.

* * *

# Polymorphs of Li3TiN2 (±0.9 kcal/mol)

a) I4_1md, 52.9 Å³ per formula unit, energy above the lowest 13.6 kcal/mol
   Li: 4 N at 2.01–2.17 Å
   Li: 4 N at 2.11–2.21 Å
   Li: 4 N at 2.10–2.15 Å
   Ti: 4 N at 1.93–2.16 Å, 1 Ti at 2.59 Å
   N: 1 Ti at 1.93 Å, 7 Li at 2.01–2.15 Å
   N: 3 Ti at 2.12–2.16 Å, 5 Li at 2.14–2.21 Å
b) Ia-3, 56.3 Å³ per formula unit, energy above the lowest 0.0 kcal/mol
   Li: 4 N at 2.07–2.30 Å
   Ti: 4 N at 1.98–2.01 Å
   N: 2 Ti at 1.98 Å, 6 Li at 2.14 Å
   N: 2 Ti at 2.01 Å, 6 Li at 2.07–2.30 Å

* * *

# Bond lengths by coordination number

bond,neighbours,"average length, median (Å)","average length, middle 80% (Å)",crystals,example
Ti(IV)–N,4,1.95,1.92–1.97,14,Ba4TiN4
V(IV)–N,4,1.85,1.83–1.88,8,Ba4VN4
Cr(IV)–N,4,1.86,1.75–1.89,8,LiCr2N3
Mn(IV)–N,4,1.88,1.79–2.00,9,Cd4MnN4
Co(IV)–N,4,1.82,1.78–1.95,8,ZnCoN2